# Crystal structures (calculated, from a machine-learned potential, ±0.03 eV/atom)

### YSeF
Space group Cmcm (No. 63), 12 atoms in the conventional cell
Cell: a = 5.581 Å, b = 11.348 Å, c = 4.060 Å
Y ×4 at 0.0000 0.3535 0.2500
Se ×4 at 0.5000 0.3330 0.2500
F ×4 at 0.5000 0.0578 0.2500
Volume 64.3 Å³ per formula unit, formation energy -3.192 eV/atom

---

### SiF4
Space group I-43m (No. 217), 10 atoms in the conventional cell
Cell: a = 5.346 Å
Si ×2 at 0.0000 0.0000 0.0000
F ×8 at 0.8323 0.8323 0.8323
Volume 76.4 Å³ per formula unit, formation energy -3.430 eV/atom